## Crystal structure (calculated, ±0.05 eV/atom)

CeRu4Sn6
Space group I-42m (No. 121), 22 atoms in the conventional cell
Cell: a = 6.850 Å, c = 9.720 Å
Ce ×2 at 0.0000 0.0000 0.5000; neighbours 4 Ru at 3.26 Å, 12 Sn at 3.35–3.70 Å
Sn ×4 at 0.5000 0.0000 0.5000; neighbours 4 Ru at 2.65 Å, 4 Sn at 3.21 Å, 2 Ce at 3.43 Å
Sn ×8 at 0.3227 0.6773 0.2956; neighbours 4 Ru at 2.56–2.75 Å, 3 Sn at 3.21–3.43 Å, 2 Ce at 3.35–3.70 Å
Ru ×8 at 0.1730 0.8270 0.0781; neighbours 6 Sn at 2.56–2.75 Å, 3 Ru at 2.82–3.35 Å, 1 Ce at 3.26 Å
Volume 228.1 Å³ per formula unit, formation energy -0.430 eV/atom
Same arrangement of atoms: SmRu4Sn6, YRu4Sn6, NdRu4Sn6

## Crystal structures (±0.03 eV/atom)

Ce2S3
Space group I-42d (No. 122), 80 atoms in the conventional cell
Cell: a = 8.575 Å, c = 25.661 Å
Ce ×16 at 0.7415 0.6378 0.7110; neighbours 8 S at 2.83–3.21 Å
Ce ×8 at 0.5000 0.5000 0.1654; neighbours 8 S at 2.85–3.05 Å
Ce ×8 at 0.8799 0.2500 0.1250; neighbours 8 S at 2.87–3.10 Å
S ×16 at 0.4285 0.8245 0.1831; neighbours 6 Ce at 2.87–3.21 Å
S ×16 at 0.1813 0.4269 0.1453; neighbours 5 Ce at 2.83–3.04 Å
S ×16 at 0.9193 0.3307 0.0163; neighbours 5 Ce at 2.84–3.05 Å
Volume 117.9 Å³ per formula unit, formation energy -2.444 eV/atom

---

CeS2
Space group P2_1/c (No. 14), 12 atoms in the conventional cell
Cell: a = 8.068 Å, b = 4.049 Å, c = 8.034 Å, β = 90.12 °
Ce ×4 at 0.2765 0.2871 0.3696; neighbours 9 S at 2.84–3.17 Å
S ×4 at 0.0024 0.8444 0.3933; neighbours 1 S at 2.13 Å, 4 Ce at 2.85–3.17 Å
S ×4 at 0.6340 0.2391 0.8751; neighbours 5 Ce at 2.84–3.11 Å
Volume 65.6 Å³ per formula unit, formation energy -2.117 eV/atom

---

CeS
Space group Pm-3m (No. 221), 2 atoms in the conventional cell
Cell: a = 3.500 Å
Ce ×1 at 0.0000 0.0000 0.0000; neighbours 8 S at 3.03 Å
S ×1 at 0.5000 0.5000 0.5000; neighbours 8 Ce at 3.03 Å
Volume 42.9 Å³ per formula unit, formation energy -2.085 eV/atom

---

Ce10S19
Space group P4_2/n (No. 86), 58 atoms in the conventional cell, origin choice 2
Cell: a = 8.955 Å, c = 16.094 Å
Ce ×4 at 0.7500 0.2500 0.3872; neighbours 9 S at 2.88–3.00 Å
Ce ×8 at 0.8487 0.9593 0.6232; neighbours 9 S at 2.90–3.17 Å
Ce ×8 at 0.4437 0.1456 0.6019; neighbours 8 S at 2.85–3.10 Å
S ×8 at 0.0491 0.3484 0.4251; neighbours 5 Ce at 2.85–3.01 Å
S ×8 at 0.5529 0.8523 0.0615; neighbours 5 Ce at 2.85–2.98 Å
S ×8 at 0.1989 0.5270 0.7492; neighbours 1 S at 2.13 Å, 4 Ce at 2.87–3.17 Å
S ×4 at 0.7500 0.2500 0.0666; neighbours 5 Ce at 2.89–2.95 Å
S ×8 at 0.6148 0.0801 0.7502; neighbours 1 S at 2.13 Å, 4 Ce at 2.90–3.12 Å
S ×2 at 0.7500 0.7500 0.7500; neighbours 4 Ce at 2.91 Å
Volume 645.2 Å³ per formula unit, formation energy -2.181 eV/atom